# Crystal structures (computed, ±5 kJ/mol per atom)

ZrN
Space group P-6m2 (No. 187), 2 atoms in the conventional cell
Cell: a = 3.115 Å, c = 2.902 Å
Zr ×1 at 0.3333 0.6667 0.0000; neighbours 6 N at 2.31 Å
N ×1 at 0.6667 0.3333 0.5000; neighbours 6 Zr at 2.31 Å
Volume 24.4 Å³ per formula unit, formation energy -283 kJ/mol
Same arrangement of atoms: CdN, MgO

---

Zr3N4
Space group R-3m (No. 166), 21 atoms in the conventional cell
Cell: a = 3.420 Å, c = 25.142 Å
Zr ×6 at 0.6667 0.3333 0.1112; neighbours 7 N at 2.04–2.58 Å
Zr ×3 at 0.0000 0.0000 0.0000; neighbours 6 N at 2.28 Å
N ×6 at 0.3333 0.6667 0.0451; neighbours 6 Zr at 2.28–2.58 Å
N ×6 at 0.0000 0.0000 0.1321; neighbours 4 Zr at 2.04–2.26 Å
Volume 84.9 Å³ per formula unit, formation energy -1101 kJ/mol
Same arrangement of atoms: Th3N4, Cu4Se3, Hf3N4

---

ZrN2
Space group Pmmn (No. 59), 6 atoms in the conventional cell, origin choice 2
Cell: a = 3.740 Å, b = 4.289 Å, c = 4.112 Å
Zr ×2 at 0.2500 0.7500 0.2511; neighbours 8 N at 2.14–2.45 Å
N ×2 at 0.2500 0.2500 0.0015; neighbours 1 N at 1.49 Å, 4 Zr at 2.14–2.38 Å
N ×2 at 0.2500 0.2500 0.3637; neighbours 1 N at 1.49 Å, 4 Zr at 2.19–2.45 Å
Volume 33.0 Å³ per formula unit, formation energy -250 kJ/mol